## Crystal structures (calculated, ±1.2 kcal/mol per atom)

Sm4Cr3Fe31
Space group Cm (No. 8), 76 atoms in the conventional cell
Cell: a = 9.665 Å, b = 8.475 Å, c = 12.858 Å, β = 100.00 °
Sm ×2 at 0.6590 0.0000 0.6706; neighbours 19 Fe at 2.99–3.28 Å, 4 Sm at 3.97–4.90 Å
Sm ×2 at 0.6590 0.0000 0.1706; neighbours 18 Fe at 2.98–3.28 Å, 1 Cr at 3.17 Å, 4 Sm at 3.93–4.90 Å
Sm ×2 at 0.3409 0.0000 0.8294; neighbours 18 Fe at 2.98–3.28 Å, 1 Cr at 3.17 Å, 4 Sm at 3.97–4.90 Å
Sm ×2 at 0.3449 0.0000 0.3275; neighbours 18 Fe at 2.98–3.30 Å, 1 Cr at 3.16 Å, 4 Sm at 3.93–4.90 Å
Cr ×2 at 0.9126 0.0000 0.0437; neighbours 1 Cr at 2.19 Å, 12 Fe at 2.64–2.76 Å, 1 Sm at 3.17 Å
Cr ×2 at 0.0873 0.0000 0.9560; neighbours 1 Cr at 2.19 Å, 12 Fe at 2.63–2.76 Å, 1 Sm at 3.17 Å
Cr ×2 at 0.0929 0.0000 0.4540; neighbours 13 Fe at 2.33–2.79 Å, 1 Sm at 3.16 Å
Fe ×2 at 0.9995 0.0000 0.7505; neighbours 9 Fe at 2.45–2.62 Å, 1 Cr at 2.63 Å, 2 Sm at 3.27 Å
Fe ×2 at 0.0008 0.0000 0.2498; neighbours 8 Fe at 2.44–2.46 Å, 2 Cr at 2.62–2.64 Å, 2 Sm at 3.28–3.30 Å
Fe ×4 at 0.2500 0.7504 0.4996; neighbours 9 Fe at 2.44–2.62 Å, 1 Cr at 2.61 Å, 2 Sm at 3.28–3.30 Å
Fe ×4 at 0.7500 0.2500 0.0002; neighbours 8 Fe at 2.44 Å, 2 Cr at 2.64 Å, 2 Sm at 3.28 Å
Fe ×4 at 0.5917 0.2508 0.8300; neighbours 8 Fe at 2.44–2.61 Å, 1 Cr at 2.67 Å, 3 Sm at 3.10–3.22 Å
Fe ×4 at 0.5924 0.2517 0.3292; neighbours 8 Fe at 2.44–2.61 Å, 1 Cr at 2.65 Å, 3 Sm at 3.10–3.23 Å
Fe ×2 at 0.3410 0.0000 0.5785; neighbours 8 Fe at 2.44–2.61 Å, 1 Cr at 2.64 Å, 3 Sm at 3.10–3.23 Å
Fe ×2 at 0.3407 0.0000 0.0782; neighbours 8 Fe at 2.44–2.61 Å, 1 Cr at 2.67 Å, 3 Sm at 3.10–3.20 Å
Fe ×4 at 0.4071 0.7489 0.6704; neighbours 9 Fe at 2.44–2.64 Å, 3 Sm at 3.09–3.23 Å
Fe ×4 at 0.4088 0.7482 0.1702; neighbours 8 Fe at 2.44–2.62 Å, 1 Cr at 2.66 Å, 3 Sm at 3.08–3.22 Å
Fe ×2 at 0.6594 0.0000 0.9218; neighbours 8 Fe at 2.44–2.61 Å, 1 Cr at 2.67 Å, 3 Sm at 3.10–3.23 Å
Fe ×2 at 0.6594 0.0000 0.4217; neighbours 9 Fe at 2.44–2.64 Å, 3 Sm at 3.07–3.23 Å
Fe ×4 at 0.4992 0.7982 0.5001; neighbours 10 Fe at 2.44–3.42 Å, 1 Cr at 2.78 Å, 2 Sm at 2.99 Å
Fe ×4 at 0.5000 0.7995 0.0002; neighbours 9 Fe at 2.45–3.40 Å, 2 Cr at 2.76 Å, 2 Sm at 2.98 Å
Fe ×4 at 0.8504 0.8505 0.8512; neighbours 9 Fe at 2.45–3.42 Å, 2 Cr at 2.75 Å, 2 Sm at 2.98 Å
Fe ×4 at 0.8505 0.8508 0.3506; neighbours 10 Fe at 2.45–3.41 Å, 1 Cr at 2.79 Å, 2 Sm at 2.98 Å
Fe ×4 at 0.6477 0.3511 0.6494; neighbours 10 Fe at 2.45–3.42 Å, 1 Cr at 2.78 Å, 2 Sm at 2.99 Å
Fe ×4 at 0.1502 0.8505 0.1494; neighbours 9 Fe at 2.45–3.41 Å, 2 Cr at 2.76 Å, 2 Sm at 2.98 Å
Fe ×2 at 0.9065 0.0000 0.5467; neighbours 1 Cr at 2.33 Å, 12 Fe at 2.62–2.79 Å, 1 Sm at 3.10 Å
Volume 518.6 Å³ per formula unit, formation energy 44 kcal/mol

CrFe2Sn
Space group Fm-3m (No. 225), 16 atoms in the conventional cell
Cell: a = 5.996 Å
Cr ×4 at 0.0000 0.0000 0.0000; neighbours 8 Fe at 2.60 Å, 6 Sn at 3.00 Å
Fe ×8 at 0.2500 0.2500 0.2500; neighbours 4 Sn at 2.60 Å, 4 Cr at 2.60 Å, 6 Fe at 3.00 Å
Sn ×4 at 0.5000 0.0000 0.0000; neighbours 8 Fe at 2.60 Å, 6 Cr at 3.00 Å
Volume 53.9 Å³ per formula unit, formation energy 17 kcal/mol

CrFeTe
Space group F-43m (No. 216), 12 atoms in the conventional cell
Cell: a = 5.850 Å
Cr ×4 at 0.5000 0.5000 0.5000; neighbours 4 Fe at 2.53 Å, 6 Te at 2.93 Å
Fe ×4 at 0.2500 0.7500 0.7500; neighbours 4 Te at 2.53 Å, 4 Cr at 2.53 Å
Te ×4 at 0.5000 0.0000 0.5000; neighbours 4 Fe at 2.53 Å, 6 Cr at 2.93 Å
Volume 50.1 Å³ per formula unit, formation energy 8 kcal/mol

CrFe2Te4
Space group P2/m (No. 10), 7 atoms in the conventional cell
Cell: a = 5.506 Å, b = 4.061 Å, c = 6.924 Å, β = 90.00 °
Cr ×1 at 0.0000 0.0000 0.0000; neighbours 6 Te at 2.69–2.71 Å
Fe ×1 at 0.0000 0.5000 0.5000; neighbours 6 Te at 2.70–2.74 Å, 2 Fe at 2.75 Å
Fe ×1 at 0.5000 0.5000 0.5000; neighbours 6 Te at 2.70 Å, 2 Fe at 2.75 Å
Te ×2 at 0.7512 0.0000 0.6658; neighbours 1 Cr at 2.69 Å, 4 Fe at 2.70 Å
Te ×2 at 0.7432 0.5000 0.1610; neighbours 2 Fe at 2.70–2.74 Å, 2 Cr at 2.71 Å
Volume 154.8 Å³ per formula unit, formation energy -24 kcal/mol

Cr2FeTe4
Space group C2/m (No. 12), 14 atoms in the conventional cell
Cell: a = 13.781 Å, b = 3.968 Å, c = 6.833 Å, β = 119.55 °
Cr ×4 at 0.7533 0.5000 0.7688; neighbours 6 Te at 2.70–2.77 Å, 1 Fe at 3.04 Å
Fe ×2 at 0.0000 0.0000 0.5000; neighbours 6 Te at 2.72–2.77 Å, 2 Cr at 3.04 Å
Te ×4 at 0.6199 0.5000 0.9569; neighbours 3 Cr at 2.70–2.71 Å, 1 Fe at 2.72 Å
Te ×4 at 0.8695 0.5000 0.5368; neighbours 3 Cr at 2.75–2.77 Å, 2 Fe at 2.77 Å
Volume 162.5 Å³ per formula unit, formation energy -41 kcal/mol

ZrTiCr2Fe2
Space group Cm (No. 8), 24 atoms in the conventional cell
Cell: a = 8.583 Å, b = 4.930 Å, c = 7.977 Å, β = 90.04 °
Zr ×2 at 0.8339 0.5000 0.0706; neighbours 7 Fe at 2.88–2.96 Å, 5 Cr at 2.91–2.96 Å, 1 Ti at 2.96 Å, 3 Zr at 3.05 Å
Zr ×2 at 0.6658 0.0000 0.9351; neighbours 7 Cr at 2.89–2.92 Å, 5 Fe at 2.90–2.93 Å, 1 Ti at 3.03 Å, 3 Zr at 3.05 Å
Ti ×2 at 0.6661 0.0000 0.5556; neighbours 5 Fe at 2.76–2.88 Å, 7 Cr at 2.87–2.92 Å, 3 Ti at 2.99 Å, 1 Zr at 3.03 Å
Ti ×2 at 0.8344 0.5000 0.4422; neighbours 5 Cr at 2.76–2.89 Å, 7 Fe at 2.78–2.89 Å, 1 Zr at 2.96 Å, 3 Ti at 2.99 Å
Cr ×2 at 0.5018 0.5000 0.4996; neighbours 4 Fe at 2.42–2.43 Å, 2 Cr at 2.43 Å, 6 Ti at 2.87–2.92 Å
Cr ×2 at 0.5005 0.5000 0.9991; neighbours 4 Fe at 2.51 Å, 2 Cr at 2.52 Å, 6 Zr at 2.89–2.92 Å
Cr ×4 at 0.9129 0.7448 0.7419; neighbours 2 Fe at 2.40–2.55 Å, 4 Cr at 2.41–2.52 Å, 3 Ti at 2.76–2.90 Å, 3 Zr at 2.91–2.96 Å
Fe ×2 at 0.6709 0.5000 0.7433; neighbours 6 Cr at 2.40–2.55 Å, 3 Ti at 2.78–2.88 Å, 3 Zr at 2.90–2.96 Å
Fe ×4 at 0.5852 0.7547 0.2569; neighbours 2 Cr at 2.42–2.52 Å, 4 Fe at 2.42–2.52 Å, 3 Ti at 2.76–2.89 Å, 3 Zr at 2.88–2.92 Å
Fe ×2 at 0.8300 0.0000 0.2568; neighbours 4 Fe at 2.43–2.52 Å, 2 Cr at 2.43–2.52 Å, 3 Ti at 2.77–2.87 Å, 3 Zr at 2.88–2.93 Å
Volume 84.4 Å³ per formula unit, formation energy -16 kcal/mol